## LaEuE2 in Fm-3m (No. 225): E = Zn, Cd and Hg (calculated, machine-learned potential, ±5 kJ/mol per atom)

compound: LaEuZn2, LaEuCd2, LaEuHg2
a (Å): 7.517, 7.821, 7.714
volume per formula unit (Å³): 106.2, 119.6, 114.8
E–Eu distance (Å): 3.25, 3.39, 3.34
formation energy from the elements (kJ/mol): −101, −131, −244

## LaM4P12 in Im-3 (No. 204): M = Fe, Ru and Os (±1.2 kcal/mol per atom)

| compound | a (Å) | volume per formula unit (Å³) | M–P distance (Å) | formation energy (kcal/mol) |
| --- | --- | --- | --- | --- |
| LaFe4P12 | 7.804 | 237.7 | 2.25 | -240 |
| LaRu4P12 | 8.042 | 260.0 | 2.35 | -289 |
| LaOs4P12 | 8.074 | 263.1 | 2.36 | -259 |

## RLuIn2 in Fm-3m (No. 225): R = La, Pr, Sm, Tb and Tm

LaLuIn2: a 7.581 Å; volume per formula unit 108.9 Å³; R–In distance 3.28 Å; energy of formation -50 kcal/mol. PrLuIn2: a 7.489 Å; volume per formula unit 105.0 Å³; R–In distance 3.24 Å; energy of formation -52 kcal/mol. SmLuIn2: a 7.439 Å; volume per formula unit 102.9 Å³; R–In distance 3.22 Å; energy of formation -51 kcal/mol. TbLuIn2: a 7.382 Å; volume per formula unit 100.6 Å³; R–In distance 3.20 Å; energy of formation -50 kcal/mol. TmLuIn2: a 7.330 Å; volume per formula unit 98.5 Å³; R–In distance 3.17 Å; energy of formation -48 kcal/mol.

## LaJTl2 in Fm-3m (No. 225): J = Pm, Sm, Tm and Lu (±0.05 eV/atom)

compound: LaPmTl2, LaSmTl2, LaTmTl2, LaLuTl2
a (Å): 7.748, 7.747, 7.654, 7.613
energy of formation (eV/atom): −0.559, −0.557, −0.512, −0.507